Relaxed crystal structure (calculated, ±1.2 kcal/mol per atom)

### Mg6YCr
Space group Amm2 (No. 38), 16 atoms in the conventional cell
Cell: a = 5.093 Å, b = 6.328 Å, c = 11.479 Å
Y ×2 at 0.5000 0.0000 0.1752; neighbours 10 Mg at 3.16–3.30 Å, 2 Cr at 3.17 Å
Mg ×4 at 0.5000 0.2476 0.4241; neighbours 8 Mg at 3.12–3.25 Å, 2 Cr at 3.13–3.42 Å, 2 Y at 3.26–3.30 Å
Mg ×4 at 0.0000 0.7443 0.0814; neighbours 8 Mg at 3.09–3.44 Å, 2 Cr at 3.11 Å, 2 Y at 3.20 Å
Mg ×2 at 0.0000 0.0000 0.3383; neighbours 10 Mg at 3.15–3.36 Å, 2 Y at 3.16 Å
Mg ×2 at 0.0000 0.5000 0.3166; neighbours 10 Mg at 3.11–3.44 Å, 2 Cr at 3.11 Å
Cr ×2 at 0.5000 0.5000 0.1605; neighbours 10 Mg at 3.11–3.42 Å, 2 Y at 3.17 Å
Volume 185.0 Å³ per formula unit, formation energy 25 kcal/mol